Crystal structure (calculated, ±0.03 eV/atom)

### W2Te2SeS
Space group P3m1 (No. 156), 12 atoms in the conventional cell
Cell: a = 3.354 Å, c = 36.893 Å
Te ×1 at 0.0000 0.0000 0.3280; neighbours 3 W at 2.69 Å
Te ×1 at 0.3333 0.6667 0.4205; neighbours 3 W at 2.69 Å
Te ×1 at 0.3333 0.6667 0.5219; neighbours 3 W at 2.69 Å
Te ×1 at 0.0000 0.0000 0.2265; neighbours 3 W at 2.69 Å
W ×1 at 0.0000 0.0000 0.0990; neighbours 6 S at 2.45 Å
W ×1 at 0.0000 0.0000 0.4712; neighbours 6 Te at 2.69 Å, 6 W at 3.35 Å
W ×1 at 0.3333 0.6667 0.2772; neighbours 6 Te at 2.69 Å, 6 W at 3.35 Å
W ×1 at 0.3333 0.6667 0.6554; neighbours 6 Se at 2.54 Å
Se ×1 at 0.0000 0.0000 0.7000; neighbours 3 W at 2.54 Å
Se ×1 at 0.0000 0.0000 0.6108; neighbours 3 W at 2.54 Å
S ×1 at 0.3333 0.6667 0.0583; neighbours 3 W at 2.45 Å
S ×1 at 0.3333 0.6667 0.1398; neighbours 3 W at 2.45 Å
Volume 179.8 Å³ per formula unit, formation energy -0.369 eV/atom


Crystal structure (±1.2 kcal/mol per atom)

BaCu8As4
Space group I4/m (No. 87), 26 atoms in the conventional cell
Cell: a = 10.428 Å, c = 3.915 Å
Ba ×2 at 0.0000 0.0000 0.0000; neighbours 8 As at 3.39 Å, 16 Cu at 3.89–4.09 Å, 2 Ba at 3.92 Å
Cu ×8 at 0.0189 0.6276 0.0000; neighbours 3 As at 2.42–2.48 Å, 8 Cu at 2.47–2.73 Å, 1 Ba at 3.89 Å
Cu ×8 at 0.1716 0.7144 0.5000; neighbours 4 As at 2.41–2.58 Å, 5 Cu at 2.47–2.68 Å, 3 Ba at 3.99–4.09 Å
As ×8 at 0.7562 0.4294 0.0000; neighbours 7 Cu at 2.41–2.58 Å, 2 Ba at 3.39 Å
Volume 212.9 Å³ per formula unit, formation energy -94 kcal/mol